## Relaxed crystal structures (computed, ±0.7 kcal/mol per atom)

### Li4Cu3V5O16
Space group P1 (No. 1), 28 atoms in the conventional cell
Cell: a = 5.786 Å, b = 5.804 Å, c = 9.550 Å, α = 92.42 °, β = 90.96 °, γ = 119.15 °
Li ×1 at 0.3354 0.6970 0.9138; neighbours 4 O at 1.93–2.03 Å
Li ×1 at 0.9940 0.9869 0.9877; neighbours 4 O at 1.81–2.03 Å
Li ×1 at 0.9957 0.0137 0.4832; neighbours 4 O at 1.87–2.03 Å
Li ×1 at 0.6509 0.2762 0.4115; neighbours 4 O at 1.89–1.97 Å
V ×1 at 0.8560 0.2198 0.7213; neighbours 6 O at 1.72–2.15 Å
V ×1 at 0.3375 0.7007 0.4989; neighbours 6 O at 1.68–2.34 Å
V ×1 at 0.1828 0.3455 0.2471; neighbours 6 O at 1.67–2.34 Å
V ×1 at 0.6568 0.3141 0.0030; neighbours 6 O at 1.70–2.31 Å
V ×1 at 0.3594 0.2315 0.7289; neighbours 6 O at 1.69–2.28 Å
Cu ×1 at 0.6544 0.8071 0.2044; neighbours 6 O at 1.91–2.37 Å
Cu ×1 at 0.1644 0.8060 0.2057; neighbours 6 O at 1.91–2.35 Å
Cu ×1 at 0.8254 0.6871 0.7005; neighbours 6 O at 1.90–2.30 Å
O ×1 at 0.6761 0.8651 0.5874; neighbours 2 V at 1.88–2.15 Å, 1 Li at 1.93 Å, 1 Cu at 1.98 Å
O ×1 at 0.4685 0.9171 0.3427; neighbours 1 Li at 1.90 Å, 1 V at 1.91 Å, 2 Cu at 1.99 Å
O ×1 at 0.3058 0.6032 0.1154; neighbours 1 V at 1.86 Å, 2 Cu at 1.92 Å, 1 Li at 2.01 Å
O ×1 at 0.0056 0.9993 0.2870; neighbours 1 V at 1.82 Å, 1 Li at 1.87 Å, 2 Cu at 1.91 Å
O ×1 at 0.0111 0.0223 0.7997; neighbours 1 Li at 1.81 Å, 1 Cu at 1.90 Å, 2 V at 1.93 Å
O ×1 at 0.2007 0.8623 0.5822; neighbours 2 V at 1.68–2.28 Å, 1 Li at 2.03 Å, 1 Cu at 2.25 Å
O ×1 at 0.4541 0.4454 0.3502; neighbours 2 V at 1.67–2.34 Å, 1 Li at 1.93 Å, 1 Cu at 2.37 Å
O ×1 at 0.0220 0.4573 0.3570; neighbours 2 V at 1.72–2.10 Å, 1 Li at 1.97 Å, 1 Cu at 2.35 Å
O ×1 at 0.8274 0.6501 0.0787; neighbours 1 V at 1.81 Å, 1 Li at 1.96 Å, 2 Cu at 2.03–2.05 Å
O ×1 at 0.1746 0.3521 0.6043; neighbours 3 V at 1.95–2.08 Å, 1 Li at 2.01 Å
O ×1 at 0.9722 0.4940 0.8358; neighbours 2 V at 1.72–2.31 Å, 1 Li at 1.95 Å, 1 Cu at 2.16 Å
O ×1 at 0.4897 0.4826 0.8526; neighbours 2 V at 1.69–2.22 Å, 1 Li at 1.93 Å, 1 Cu at 2.30 Å
O ×1 at 0.6542 0.3365 0.6080; neighbours 1 Li at 1.89 Å, 2 V at 1.93 Å, 1 Cu at 1.94 Å
O ×1 at 0.8315 0.1847 0.0800; neighbours 2 V at 1.70–2.34 Å, 1 Li at 1.99 Å, 1 Cu at 2.31 Å
O ×1 at 0.5317 0.0629 0.8386; neighbours 3 V at 1.96–2.02 Å, 1 Li at 2.03 Å
O ×1 at 0.3622 0.1794 0.0824; neighbours 2 V at 1.70–2.32 Å, 1 Li at 2.03 Å, 1 Cu at 2.29 Å
Volume 279.6 Å³ per formula unit, formation energy -1337 kcal/mol

---

### LiCuV4O12
Space group P1 (No. 1), 18 atoms in the conventional cell
Cell: a = 4.922 Å, b = 5.419 Å, c = 7.163 Å, α = 84.74 °, β = 88.39 °, γ = 85.22 °
Li ×1 at 0.4861 0.9384 0.2211; neighbours 6 O at 1.95–2.23 Å
V ×1 at 0.9746 0.9861 0.0038; neighbours 6 O at 1.62–2.44 Å
V ×1 at 0.4960 0.5100 0.4833; neighbours 6 O at 1.65–2.19 Å
V ×1 at 0.9752 0.9709 0.4988; neighbours 6 O at 1.70–2.48 Å
V ×1 at 0.4797 0.4843 0.9953; neighbours 6 O at 1.63–2.30 Å
Cu ×1 at 0.0064 0.3965 0.7066; neighbours 6 O at 1.92–2.04 Å
O ×1 at 0.7270 0.2498 0.5826; neighbours 2 V at 1.84–1.99 Å, 1 Cu at 1.92 Å
O ×1 at 0.8614 0.0299 0.2734; neighbours 2 V at 1.72–2.02 Å, 1 Li at 2.01 Å
O ×1 at 0.7132 0.8370 0.9619; neighbours 2 V at 1.62–2.30 Å, 1 Li at 2.23 Å
O ×1 at 0.8147 0.7186 0.5867; neighbours 2 V at 1.70–2.19 Å, 1 Cu at 2.04 Å
O ×1 at 0.2236 0.7615 0.0732; neighbours 2 V at 1.70–1.99 Å, 1 Li at 2.04 Å
O ×1 at 0.6163 0.5406 0.2662; neighbours 2 V at 1.65–2.13 Å, 1 Li at 2.19 Å
O ×1 at 0.3487 0.5295 0.7737; neighbours 2 V at 1.72–2.19 Å, 1 Cu at 1.97 Å
O ×1 at 0.8178 0.3460 0.9488; neighbours 2 V at 1.80–2.04 Å, 1 Cu at 1.95 Å
O ×1 at 0.2144 0.3586 0.4634; neighbours 2 V at 1.68–2.48 Å, 1 Cu at 2.01 Å
O ×1 at 0.3241 0.2471 0.0874; neighbours 2 V at 1.63–2.44 Å, 1 Li at 1.97 Å
O ×1 at 0.1180 0.0499 0.7652; neighbours 2 V at 1.85–2.14 Å, 1 Cu at 1.92 Å
O ×1 at 0.3027 0.8465 0.4593; neighbours 2 V at 1.72–1.98 Å, 1 Li at 1.95 Å
Volume 189.6 Å³ per formula unit, formation energy -840 kcal/mol

---

### Li2CuV3O8
Space group P2_12_12_1 (No. 19), 56 atoms in the conventional cell
Cell: a = 7.859 Å, b = 8.343 Å, c = 8.616 Å
Li ×4 at 0.7473 0.7522 0.7549; neighbours 4 O at 1.94–1.98 Å
Li ×4 at 0.4976 0.5086 0.4944; neighbours 4 O at 1.95–1.99 Å
V ×4 at 0.1205 0.6245 0.6308; neighbours 6 O at 1.78–2.04 Å
V ×4 at 0.8628 0.3725 0.6299; neighbours 6 O at 1.73–2.08 Å
V ×4 at 0.6205 0.1126 0.6176; neighbours 6 O at 1.78–2.09 Å
Cu ×4 at 0.3792 0.8648 0.6218; neighbours 6 O at 1.96–2.33 Å
O ×4 at 0.3639 0.6265 0.6535; neighbours 2 V at 1.92–1.98 Å, 1 Li at 1.99 Å, 1 Cu at 2.01 Å
O ×4 at 0.1309 0.8568 0.6462; neighbours 2 V at 1.93 Å, 1 Li at 1.96 Å, 1 Cu at 1.96 Å
O ×4 at 0.8630 0.1372 0.6338; neighbours 3 V at 1.92–2.04 Å, 1 Li at 1.95 Å
O ×4 at 0.8945 0.6069 0.6396; neighbours 2 V at 1.78–1.97 Å, 1 Li at 1.95 Å, 1 Cu at 2.27 Å
O ×4 at 0.6446 0.3618 0.6088; neighbours 2 V at 1.73–2.09 Å, 1 Li at 1.95 Å, 1 Cu at 2.33 Å
O ×4 at 0.1158 0.3875 0.6102; neighbours 1 Li at 1.94 Å, 3 V at 1.96–2.00 Å
O ×4 at 0.3941 0.1154 0.6091; neighbours 2 V at 1.78–2.08 Å, 1 Li at 1.98 Å, 1 Cu at 2.10 Å
O ×4 at 0.6286 0.8831 0.5982; neighbours 2 V at 1.92–1.98 Å, 1 Li at 1.97 Å, 1 Cu at 1.98 Å
Volume 141.2 Å³ per formula unit, formation energy -720 kcal/mol